# Crystal structures (computed, machine-learned potential, ±3 kJ/mol per atom)

### Li2CrP4O12
Space group C2/c (No. 15), 76 atoms in the conventional cell
Cell: a = 9.037 Å, b = 14.041 Å, c = 7.309 Å, β = 92.96 °
Li ×8 at 0.3398 0.8366 0.3136; neighbours 4 O at 1.99–2.16 Å
Cr ×4 at 0.5000 0.6267 0.7500; neighbours 4 O at 2.00–2.05 Å
P ×8 at 0.6085 0.8277 0.6120; neighbours 4 O at 1.48–1.59 Å
P ×8 at 0.8502 0.0807 0.3175; neighbours 4 O at 1.48–1.59 Å
O ×8 at 0.3517 0.7292 0.8214; neighbours 1 P at 1.50 Å, 1 Cr at 2.05 Å, 1 Li at 2.16 Å
O ×8 at 0.8622 0.0247 0.8299; neighbours 1 P at 1.49 Å, 1 Cr at 2.00 Å
O ×8 at 0.1942 0.1349 0.0204; neighbours 1 P at 1.48 Å, 1 Li at 2.09 Å
O ×8 at 0.2548 0.1041 0.3584; neighbours 2 P at 1.57–1.59 Å
O ×4 at 0.5000 0.3748 0.7500; neighbours 2 P at 1.59 Å
O ×8 at 0.4533 0.8391 0.0777; neighbours 1 P at 1.48 Å, 2 Li at 1.99–2.05 Å
O ×4 at 0.5000 0.1250 0.2500; neighbours 2 P at 1.59 Å
Volume 231.5 Å³ per formula unit, formation energy -4519 kJ/mol

### Li2CrP4O12
Space group P2_1/c (No. 14), 76 atoms in the conventional cell
Cell: a = 9.305 Å, b = 9.894 Å, c = 9.385 Å, β = 95.74 °
Li ×4 at 0.1041 0.6566 0.4942; neighbours 5 O at 1.95–2.43 Å
Li ×4 at 0.6009 0.1896 0.0064; neighbours 4 O at 1.92–2.11 Å
Cr ×4 at 0.7540 0.6915 0.5118; neighbours 6 O at 2.00–2.48 Å
P ×4 at 0.2368 0.6057 0.1944; neighbours 4 O at 1.48–1.60 Å
P ×4 at 0.0239 0.3921 0.2054; neighbours 4 O at 1.48–1.60 Å
P ×4 at 0.7447 0.5234 0.2236; neighbours 4 O at 1.47–1.58 Å
P ×4 at 0.5425 0.8869 0.2935; neighbours 4 O at 1.48–1.58 Å
O ×4 at 0.3501 0.5004 0.1427; neighbours 2 P at 1.58 Å
O ×4 at 0.9113 0.0288 0.3521; neighbours 2 P at 1.60 Å
O ×4 at 0.1422 0.5799 0.8291; neighbours 2 P at 1.57 Å
O ×4 at 0.2399 0.0258 0.1166; neighbours 1 P at 1.49 Å, 1 Cr at 2.04 Å, 1 Li at 2.43 Å
O ×4 at 0.4294 0.2366 0.6158; neighbours 1 P at 1.50 Å, 1 Cr at 2.11 Å, 1 Li at 2.11 Å
O ×4 at 0.0603 0.3841 0.3648; neighbours 1 P at 1.50 Å, 1 Cr at 2.12 Å, 1 Li at 2.16 Å
O ×4 at 0.3946 0.9432 0.3380; neighbours 2 P at 1.58 Å
O ×4 at 0.2492 0.3484 0.8545; neighbours 1 P at 1.47 Å, 1 Cr at 2.00 Å
O ×4 at 0.0565 0.2757 0.1150; neighbours 1 P at 1.48 Å, 1 Li at 2.09 Å, 1 Cr at 2.38 Å
O ×4 at 0.2436 0.7740 0.6017; neighbours 1 P at 1.48 Å, 2 Li at 1.95–2.03 Å
O ×4 at 0.2537 0.8779 0.8521; neighbours 1 P at 1.48 Å, 2 Li at 1.92–2.05 Å
O ×4 at 0.5430 0.6218 0.6364; neighbours 1 P at 1.48 Å, 1 Li at 1.92 Å, 1 Cr at 2.48 Å
Volume 214.9 Å³ per formula unit, formation energy -4550 kJ/mol

### LiCrPO4
Space group P-1 (No. 2), 28 atoms in the conventional cell
Cell: a = 5.501 Å, b = 6.371 Å, c = 9.404 Å, α = 108.08 °, β = 97.06 °, γ = 96.21 °
Li ×2 at 0.3379 0.1263 0.6660; neighbours 4 O at 1.92–1.98 Å
Li ×2 at 0.3958 0.5707 0.6629; neighbours 4 O at 1.96–2.15 Å
Cr ×2 at 0.7815 0.2857 0.9094; neighbours 5 O at 2.03–2.17 Å
Cr ×2 at 0.0018 0.1651 0.2657; neighbours 4 O at 2.02 Å
P ×2 at 0.6930 0.7886 0.9688; neighbours 4 O at 1.52–1.55 Å
P ×2 at 0.8405 0.3241 0.5927; neighbours 4 O at 1.51–1.56 Å
O ×2 at 0.1163 0.3396 0.6417; neighbours 1 P at 1.51 Å, 2 Li at 1.96 Å
O ×2 at 0.2269 0.0461 0.1146; neighbours 1 P at 1.55 Å, 2 Cr at 2.02–2.05 Å
O ×2 at 0.7303 0.9089 0.1402; neighbours 1 P at 1.53 Å, 1 Li at 1.98 Å, 1 Cr at 2.03 Å
O ×2 at 0.3100 0.8062 0.3249; neighbours 1 P at 1.54 Å, 1 Li at 1.92 Å, 1 Cr at 2.08 Å
O ×2 at 0.8702 0.6140 0.9350; neighbours 1 P at 1.54 Å, 2 Cr at 2.03–2.16 Å
O ×2 at 0.2324 0.7985 0.5815; neighbours 1 P at 1.56 Å, 2 Li at 1.98–2.07 Å, 1 Cr at 2.02 Å
O ×2 at 0.5727 0.3243 0.0946; neighbours 1 P at 1.52 Å, 1 Li at 2.15 Å, 1 Cr at 2.17 Å
O ×2 at 0.2472 0.4452 0.3783; neighbours 1 P at 1.55 Å, 1 Cr at 2.02 Å, 1 Li at 2.05 Å
Volume 76.8 Å³ per formula unit, formation energy -1645 kJ/mol

### LiCrPO4
Space group C2/m (No. 12), 28 atoms in the conventional cell
Cell: a = 6.653 Å, b = 7.154 Å, c = 7.226 Å, β = 107.36 °
Li ×4 at 0.5000 0.6855 0.0000; neighbours 4 O at 1.97–2.03 Å
Cr ×4 at 0.7500 0.7500 0.5000; neighbours 4 O at 2.00–2.01 Å
P ×4 at 0.6077 0.0000 0.7763; neighbours 4 O at 1.50–1.58 Å
O ×4 at 0.7190 0.0000 0.6118; neighbours 1 P at 1.58 Å, 2 Cr at 2.00 Å
O ×8 at 0.0268 0.6792 0.2536; neighbours 1 P at 1.54 Å, 1 Cr at 2.01 Å, 1 Li at 2.03 Å
O ×4 at 0.7736 0.0000 0.9698; neighbours 1 P at 1.50 Å, 2 Li at 1.97 Å
Volume 82.1 Å³ per formula unit, formation energy -1652 kJ/mol